## Relaxed crystal structures (computed, from a machine-learned potential, ±3 kJ/mol per atom)

### ZnMn4O8
Space group P1 (No. 1), 13 atoms in the conventional cell
Cell: a = 2.928 Å, b = 6.965 Å, c = 7.180 Å, α = 81.62 °, β = 79.26 °, γ = 81.46 °
Mn ×1 at 0.6220 0.1725 0.5597
Mn ×1 at 0.1046 0.5171 0.2074
Mn ×1 at 0.8795 0.4785 0.8379
Mn ×1 at 0.3495 0.8016 0.5013
Zn ×1 at 0.3390 0.1291 0.1847
O ×1 at 0.8847 0.6550 0.6225
O ×1 at 0.4703 0.3268 0.7583
O ×1 at 0.4813 0.6686 0.2803
O ×1 at 0.1327 0.3094 0.4261
O ×1 at 0.1353 0.0164 0.6636
O ×1 at 0.8405 0.3204 0.0879
O ×1 at 0.7662 0.9938 0.3609
O ×1 at 0.2791 0.6110 0.9402
Volume 141.2 Å³ per formula unit, formation energy -2263 kJ/mol

### ZnMn2O4
Space group P1 (No. 1), 42 atoms in the conventional cell
Cell: a = 5.737 Å, b = 6.082 Å, c = 14.644 Å, α = 85.01 °, β = 89.85 °, γ = 61.94 °
Mn ×1 at 0.1770 0.1486 0.1668
Mn ×1 at 0.6752 0.6535 0.1673
Mn ×1 at 0.4981 0.5027 0.5003
Mn ×1 at 0.6767 0.1486 0.1665
Mn ×1 at 0.8364 0.3278 0.3334
Mn ×1 at 0.9972 0.0031 0.4993
Mn ×1 at 0.8251 0.8488 0.8332
Mn ×1 at 0.9979 0.5026 0.5008
Mn ×1 at 0.3258 0.8475 0.8322
Mn ×1 at 0.1583 0.6830 0.6663
Mn ×1 at 0.3275 0.3424 0.8317
Mn ×1 at 0.8348 0.3303 0.9567
Zn ×1 at 0.1772 0.6532 0.0467
Zn ×1 at 0.5000 0.9995 0.3749
Zn ×1 at 0.5079 0.9904 0.0014
Zn ×1 at 0.8242 0.3525 0.7098
Zn ×1 at 0.1717 0.6581 0.2909
Zn ×1 at 0.4941 0.0082 0.6223
O ×1 at 0.3551 0.2908 0.0886
O ×1 at 0.5003 0.0015 0.2412
O ×1 at 0.3613 0.8212 0.0914
O ×1 at 0.8239 0.8199 0.0914
O ×1 at 0.5357 0.4807 0.2499
O ×1 at 0.6787 0.6432 0.4248
O ×1 at 0.9855 0.4805 0.2500
O ×1 at 0.8488 0.3068 0.0949
O ×1 at 0.6871 0.1739 0.4200
O ×1 at 0.8221 0.3511 0.5753
O ×1 at 0.9924 0.0161 0.2457
O ×1 at 0.1380 0.1740 0.4201
O ×1 at 0.8579 0.8329 0.5817
O ×1 at 0.0061 0.9907 0.7565
O ×1 at 0.3059 0.8341 0.5813
O ×1 at 0.1716 0.6557 0.4275
O ×1 at 0.1573 0.6903 0.9056
O ×1 at 0.0190 0.5203 0.7507
O ×1 at 0.3173 0.3659 0.5787
O ×1 at 0.4557 0.5507 0.7575
O ×1 at 0.1935 0.1363 0.8981
O ×1 at 0.4989 0.9953 0.7577
O ×1 at 0.6344 0.1725 0.9062
O ×1 at 0.6458 0.6998 0.9050
Volume 74.8 Å³ per formula unit, formation energy -1353 kJ/mol

### ZnMnO3
Space group R-3 (No. 148), 30 atoms in the conventional cell
Cell: a = 4.948 Å, c = 13.742 Å
Mn ×6 at 0.6667 0.3333 0.9923
Zn ×6 at 0.0000 0.0000 0.8659
O ×18 at 0.3609 0.3763 0.9229
Volume 48.6 Å³ per formula unit, formation energy -897 kJ/mol

### Zn4MnO5
Space group Cm (No. 8), 40 atoms in the conventional cell
Cell: a = 11.895 Å, b = 3.264 Å, c = 12.494 Å, β = 93.70 °
Mn ×2 at 0.3668 0.5000 0.7687
Mn ×2 at 0.0661 0.0000 0.3654
Zn ×2 at 0.4321 0.5000 0.1318
Zn ×2 at 0.2351 0.5000 0.5343
Zn ×2 at 0.0360 0.5000 0.9361
Zn ×2 at 0.1675 0.5000 0.1648
Zn ×2 at 0.3313 0.0000 0.3319
Zn ×2 at 0.1313 0.0000 0.7325
Zn ×2 at 0.2661 0.0000 0.9681
Zn ×2 at 0.4674 0.0000 0.5659
O ×2 at 0.2800 0.5000 0.0561
O ×2 at 0.4812 0.5000 0.6543
O ×2 at 0.0829 0.5000 0.4611
O ×2 at 0.0141 0.5000 0.0915
O ×2 at 0.2105 0.5000 0.6893
O ×2 at 0.4092 0.5000 0.2874
O ×2 at 0.1822 0.0000 0.2527
O ×2 at 0.3830 0.0000 0.8645
O ×2 at 0.3147 0.0000 0.4893
O ×2 at 0.1145 0.0000 0.8897
Volume 121.0 Å³ per formula unit, formation energy -1791 kJ/mol

### ZnMn2O5
Space group P1 (No. 1), 16 atoms in the conventional cell
Cell: a = 3.519 Å, b = 4.445 Å, c = 11.393 Å, α = 91.79 °, β = 92.90 °, γ = 93.63 °
Mn ×1 at 0.9820 0.9657 0.1497
Mn ×1 at 0.5220 0.0324 0.3502
Mn ×1 at 0.4841 0.0433 0.6509
Mn ×1 at 0.0168 0.9580 0.8489
Zn ×1 at 0.4909 0.4459 0.9846
Zn ×1 at 0.9849 0.5617 0.5212
O ×1 at 0.4621 0.8887 0.5006
O ×1 at 0.0434 0.1094 0.9994
O ×1 at 0.4944 0.0618 0.1805
O ×1 at 0.0096 0.9345 0.3188
O ×1 at 0.5179 0.0619 0.8243
O ×1 at 0.9829 0.9383 0.6747
O ×1 at 0.0460 0.5812 0.8783
O ×1 at 0.4547 0.4200 0.6202
O ×1 at 0.6346 0.4026 0.3899
O ×1 at 0.8739 0.5946 0.1080
Volume 88.8 Å³ per formula unit, formation energy -1194 kJ/mol

### ZnMn2O4
Space group C2/m (No. 12), 28 atoms in the conventional cell
Cell: a = 15.109 Å, b = 2.812 Å, c = 9.417 Å, β = 125.87 °
Mn ×4 at 0.8909 0.5000 0.6825
Mn ×4 at 0.8506 0.0000 0.0140
Zn ×4 at 0.1902 0.5000 0.6710
O ×4 at 0.6440 0.5000 0.2241
O ×4 at 0.0562 0.5000 0.8539
O ×4 at 0.8734 0.0000 0.5208
O ×4 at 0.2380 0.0000 0.8647
Volume 81.1 Å³ per formula unit, formation energy -1246 kJ/mol

### ZnMn2O4
Space group P1 (No. 1), 56 atoms in the conventional cell
Cell: a = 5.878 Å, b = 5.987 Å, c = 19.709 Å, α = 97.48 °, β = 90.08 °, γ = 119.37 °
Mn ×1 at 0.8767 0.2542 0.1248
Mn ×1 at 0.2415 0.5002 0.2498
Mn ×1 at 0.3763 0.2542 0.1253
Mn ×1 at 0.3492 0.7018 0.5317
Mn ×1 at 0.6269 0.7557 0.3737
Mn ×1 at 0.8915 0.7956 0.2190
Mn ×1 at 0.1020 0.2024 0.7833
Mn ×1 at 0.1291 0.7590 0.3738
Mn ×1 at 0.3737 0.2475 0.6252
Mn ×1 at 0.6540 0.2958 0.4663
Mn ×1 at 0.8735 0.2464 0.6248
Mn ×1 at 0.6224 0.7422 0.8762
Mn ×1 at 0.1234 0.7432 0.8765
Mn ×1 at 0.3964 0.7927 0.7156
Mn ×1 at 0.5069 0.0052 0.0009
Mn ×1 at 0.1462 0.2921 0.9687
Zn ×1 at 0.8643 0.7131 0.0337
Zn ×1 at 0.3784 0.7558 0.1258
Zn ×1 at 0.5985 0.2112 0.2821
Zn ×1 at 0.1250 0.2543 0.3755
Zn ×1 at 0.8730 0.7466 0.6247
Zn ×1 at 0.9978 0.9898 0.4989
Zn ×1 at 0.6243 0.2461 0.8749
Zn ×1 at 0.7503 0.4982 0.7499
O ×1 at 0.2376 0.9230 0.0641
O ×1 at 0.5720 0.1426 0.1774
O ×1 at 0.6940 0.9207 0.0649
O ×1 at 0.7154 0.3760 0.0659
O ×1 at 0.0347 0.1316 0.1816
O ×1 at 0.9749 0.4218 0.3136
O ×1 at 0.0558 0.5792 0.1827
O ×1 at 0.3175 0.6405 0.4261
O ×1 at 0.4338 0.4217 0.3124
O ×1 at 0.1817 0.3665 0.0727
O ×1 at 0.4080 0.8706 0.3130
O ×1 at 0.5100 0.5806 0.1855
O ×1 at 0.7218 0.9180 0.5701
O ×1 at 0.8455 0.6356 0.4309
O ×1 at 0.8087 0.0812 0.4304
O ×1 at 0.0691 0.1378 0.6791
O ×1 at 0.1973 0.9199 0.5707
O ×1 at 0.9350 0.8663 0.3217
O ×1 at 0.1781 0.3561 0.5714
O ×1 at 0.2823 0.0842 0.4290
O ×1 at 0.5709 0.1406 0.6799
O ×1 at 0.4745 0.4175 0.8215
O ×1 at 0.5531 0.5769 0.6811
O ×1 at 0.8203 0.6376 0.9308
O ×1 at 0.9462 0.4183 0.8217
O ×1 at 0.6777 0.3561 0.5718
O ×1 at 0.9317 0.8608 0.8245
O ×1 at 0.0242 0.5761 0.6808
O ×1 at 0.3194 0.6346 0.9301
O ×1 at 0.3129 0.0751 0.9356
O ×1 at 0.4292 0.8563 0.8228
O ×1 at 0.7653 0.0725 0.9348
Volume 74.7 Å³ per formula unit, formation energy -1315 kJ/mol

### Zn2Mn3O8
Space group P6_3mc (No. 186), 26 atoms in the conventional cell
Cell: a = 5.738 Å, c = 9.248 Å
Mn ×6 at 0.8364 0.1636 0.7452
Zn ×2 at 0.3333 0.6667 0.5307
Zn ×2 at 0.3333 0.6667 0.9206
O ×6 at 0.1577 0.3154 0.6432
O ×6 at 0.4817 0.9634 0.3627
O ×2 at 0.0000 0.0000 0.8514
O ×2 at 0.6667 0.3333 0.6376
Volume 131.9 Å³ per formula unit, formation energy -2326 kJ/mol

## Relaxed crystal structures (±5 kJ/mol per atom)

ZnMnSiO5
Space group P-1 (No. 2), 16 atoms in the conventional cell
Cell: a = 5.103 Å, b = 5.290 Å, c = 6.895 Å, α = 106.01 °, β = 105.81 °, γ = 103.13 °
Mn ×1 at 0.0000 0.0000 0.5000
Mn ×1 at 0.0000 0.0000 0.0000
Zn ×2 at 0.3008 0.6726 0.7716
Si ×2 at 0.6841 0.3347 0.7362
O ×2 at 0.7444 0.1944 0.9200
O ×2 at 0.9367 0.3421 0.6316
O ×2 at 0.6271 0.7982 0.4524
O ×2 at 0.3122 0.3470 0.1476
O ×2 at 0.8804 0.0428 0.2352
Volume 81.4 Å³ per formula unit, formation energy -1758 kJ/mol

Sr2CrN3
Space group Cmce (No. 64), 48 atoms in the conventional cell
Cell: a = 5.597 Å, b = 10.886 Å, c = 12.241 Å
Sr ×8 at 0.5000 0.9440 0.1442
Sr ×8 at 0.5000 0.6427 0.0796
Cr ×8 at 0.5000 0.7552 0.3374
N ×8 at 0.5000 0.6581 0.4533
N ×8 at 0.5000 0.9118 0.3679
N ×8 at 0.2500 0.7196 0.2500
Volume 93.2 Å³ per formula unit, formation energy -513 kJ/mol

Cs2NaSbBr6
Space group Fm-3m (No. 225), 40 atoms in the conventional cell
Cell: a = 11.196 Å
Cs ×8 at 0.2500 0.2500 0.7500
Na ×4 at 0.5000 0.0000 0.0000
Sb ×4 at 0.0000 0.5000 0.5000
Br ×24 at 0.7467 0.5000 0.0000
Volume 350.9 Å³ per formula unit, formation energy -1431 kJ/mol

Mg14WZn
Space group Amm2 (No. 38), 32 atoms in the conventional cell
Cell: a = 10.018 Å, b = 6.190 Å, c = 10.759 Å
Mg ×2 at 0.0000 0.5000 0.6655
Mg ×2 at 0.0000 0.0000 0.6660
Mg ×4 at 0.5000 0.7493 0.4142
Mg ×4 at 0.0000 0.7486 0.4181
Mg ×8 at 0.2667 0.7546 0.5874
Mg ×4 at 0.2512 0.0000 0.3322
Mg ×4 at 0.2582 0.5000 0.3280
Zn ×2 at 0.5000 0.5000 0.6683
W ×2 at 0.5000 0.0000 0.6685
Volume 333.6 Å³ per formula unit, formation energy 236 kJ/mol

LaFeNi4
Space group P-6m2 (No. 187), 6 atoms in the conventional cell
Cell: a = 5.064 Å, c = 3.939 Å
La ×1 at 0.6667 0.3333 0.5000
Fe ×1 at 0.0000 0.0000 0.5000
Ni ×1 at 0.3333 0.6667 0.5000
Ni ×3 at 0.6647 0.8324 0.0000
Volume 87.5 Å³ per formula unit, formation energy -100 kJ/mol

K2MnF4
Space group I4/mmm (No. 139), 14 atoms in the conventional cell
Cell: a = 4.142 Å, c = 13.163 Å
K ×4 at 0.5000 0.5000 0.8539
Mn ×2 at 0.5000 0.5000 0.5000
F ×4 at 0.5000 0.5000 0.6595
F ×4 at 0.5000 0.0000 0.5000
Volume 112.9 Å³ per formula unit, formation energy -2043 kJ/mol

CsCoNiF6
Space group Imma (No. 74), 36 atoms in the conventional cell
Cell: a = 7.210 Å, b = 7.280 Å, c = 10.193 Å
Cs ×4 at 0.0000 0.2500 0.6211
Co ×4 at 0.5000 0.0000 0.5000
Ni ×4 at 0.7500 0.2500 0.2500
F ×4 at 0.5000 0.2500 0.5656
F ×4 at 0.0000 0.7500 0.6759
F ×16 at 0.3116 0.4489 0.3770
Volume 133.8 Å³ per formula unit, formation energy -2113 kJ/mol

ZrH2P2O8
Space group I4_1cd (No. 110), 104 atoms in the conventional cell
Cell: a = 11.269 Å, c = 10.748 Å
Zr ×8 at 0.0000 0.0000 0.2428
P ×16 at 0.5385 0.6965 0.9959
H ×16 at 0.7054 0.7372 0.0864
O ×16 at 0.6782 0.7108 0.0051
O ×16 at 0.5204 0.6292 0.8760
O ×16 at 0.1822 0.9812 0.2401
O ×16 at 0.9933 0.8706 0.1079
Volume 170.6 Å³ per formula unit, formation energy -3182 kJ/mol

## Zn2Mn3O8 polymorphs (±7 meV/atom)

1) C2/m, 132.0 Å³ per formula unit, relative energy 0 meV/atom
   Mn: 6 O at 1.88–1.90 Å
   Mn: 6 O at 1.85–1.93 Å, 1 Mn at 2.77 Å
   Zn: 5 O at 1.95–2.13 Å
   O: 2 Mn at 1.85 Å, 1 Zn at 1.95 Å
   O: 3 Mn at 1.88–1.93 Å
   O: 2 Mn at 1.90 Å, 2 Zn at 2.03–2.13 Å
2) P6_3mc, 131.9 Å³ per formula unit, relative energy 5 meV/atom
   Mn: 6 O at 1.86–1.96 Å, 2 Mn at 2.82 Å
   Zn: 6 O at 2.03–2.14 Å
   Zn: 4 O at 1.91–2.01 Å
   O: 2 Mn at 1.86 Å, 1 Zn at 2.03 Å
   O: 2 Zn at 1.91–2.14 Å, 2 Mn at 1.93 Å
   O: 3 Mn at 1.90 Å
   O: 3 Mn at 1.96 Å, 1 Zn at 2.01 Å

## Zn4MnS5 polymorphs

a) Cm, 201.4 Å³ per formula unit, relative energy 0 meV/atom; a = 33.363 Å, b = 3.838 Å, c = 6.293 Å, β = 90.0 °
   Mn: 4 S at 2.40–2.42 Å
   Zn: 4 S at 2.33–2.35 Å
   S: 1 to 4 Zn at 2.33–2.35 Å, 0 to 3 Mn at 2.40–2.42 Å
b) P3m1, 201.3 Å³ per formula unit, relative energy 0 meV/atom; a = 3.836 Å, c = 31.585 Å
   Mn: 4 S at 2.39–2.43 Å
   Zn: 4 S at 2.34 Å
   S: 1 to 4 Zn at 2.34 Å, 0 to 3 Mn at 2.39–2.43 Å

## MgZnMn4S8 polymorphs (±9 kJ/mol)

1) I-4m2, 265.4 Å³ per formula unit, energy above the lowest 0.0 kJ/mol; a = 6.848 Å, c = 11.321 Å
   Mg (0.500, 0.000, 0.250): 4 S at 2.41 Å
   Mn (0.751, 0.500, 0.378): 6 S at 2.35–2.74 Å
   Zn (0.500, 0.500, 0.000): 4 S at 2.36 Å
   S (0.762, 0.500, 0.136): 1 Zn at 2.36 Å, 3 Mn at 2.36–2.74 Å
   S (0.767, 0.000, 0.111): 3 Mn at 2.35–2.65 Å, 1 Mg at 2.41 Å
2) R3m, 262.4 Å³ per formula unit, energy above the lowest 105.4 kJ/mol; a = 7.074 Å, c = 18.160 Å
   Mg (0.667, 0.333, 0.189): 4 S at 2.35–2.43 Å
   Mn (0.157, 0.843, 0.331): 6 S at 2.37–2.47 Å
   Mn (0.000, 0.000, 0.024): 6 S at 2.42–2.78 Å
   Zn (0.333, 0.667, 0.172): 6 S at 2.51–2.54 Å
   S (0.495, 0.505, 0.257): 1 Mg at 2.43 Å, 3 Mn at 2.47–2.78 Å, 1 Zn at 2.51 Å
   S (0.180, 0.360, 0.078): 3 Mn at 2.40 Å, 1 Zn at 2.54 Å
   S (0.000, 0.000, 0.255): 3 Mn at 2.37 Å
   S (0.667, 0.333, 0.060): 1 Mg at 2.35 Å, 3 Mn at 2.44 Å
3) C2/m, 259.1 Å³ per formula unit, energy above the lowest 28.1 kJ/mol; a = 12.404 Å, b = 7.028 Å, c = 7.301 Å, β = 125.5 °
   Mg (0.000, 0.000, 0.000): 6 S at 2.52 Å
   Mn (0.250, 0.750, 0.000): 6 S at 2.38 Å
   Mn (0.500, 0.000, 0.500): 6 S at 2.54 Å
   Mn (0.000, 0.000, 0.500): 6 S at 2.56 Å
   Zn (0.000, 0.500, 0.000): 6 S at 2.50 Å
   S (0.985, 0.749, 0.233): 3 Mn at 2.38–2.56 Å, 1 Zn at 2.52 Å, 1 Mg at 2.53 Å
   S (0.247, 0.500, 0.219): 3 Mn at 2.39–2.56 Å, 1 Zn at 2.50 Å
   S (0.751, 0.000, 0.779): 3 Mn at 2.39–2.54 Å, 1 Mg at 2.52 Å

## ZnMn4O8 polymorphs (±2 kcal/mol)

1) R-3m, 145.0 Å³ per formula unit, relative energy 0.0 kcal/mol; a = 5.826 Å, c = 14.796 Å
   Mn: 6 O at 1.91–2.09 Å
   Zn: 6 O at 2.11 Å
   O: 3 Mn at 1.91–2.09 Å, 0 to 1 Zn at 2.11 Å

2) P1, 141.2 Å³ per formula unit, relative energy 7.7 kcal/mol; a = 2.928 Å, b = 6.965 Å, c = 7.180 Å, α = 81.6 °, β = 79.3 °, γ = 81.5 °
   Mn: 6 O at 1.82–2.46 Å
   Zn: 5 O at 1.98–2.23 Å
   O: 3 Mn at 1.82–2.46 Å, 0 to 2 Zn at 1.98–2.23 Å

## ZnMnO3 polymorphs (±0.8 kcal/mol)

1) R-3, 48.6 Å³ per formula unit, energy above the lowest 0.0 kcal/mol; a = 4.948 Å, c = 13.742 Å
   Mn (0.667, 0.333, 0.992): 6 O at 1.89–1.91 Å
   Zn (0.000, 0.000, 0.866): 6 O at 1.99–2.26 Å
   O (0.361, 0.376, 0.923): 2 Mn at 1.89–1.91 Å, 2 Zn at 1.99–2.26 Å
2) Amm2, 58.2 Å³ per formula unit, energy above the lowest 31.8 kcal/mol; a = 3.459 Å, b = 3.687 Å, c = 9.123 Å
   Mn (0.000, 0.000, 0.521): 5 O at 1.75–1.87 Å
   Zn (0.500, 0.500, 0.336): 6 O at 2.07–2.22 Å
   O (0.000, 0.500, 0.488): 2 Mn at 1.87 Å, 2 Zn at 2.22 Å
   O (0.000, 0.000, 0.712): 1 Mn at 1.75 Å, 2 Zn at 2.07 Å
   O (0.500, 0.000, 0.443): 2 Mn at 1.87 Å, 2 Zn at 2.08 Å
3) Pnma, 45.8 Å³ per formula unit, energy above the lowest 9.3 kcal/mol; a = 5.081 Å, b = 7.244 Å, c = 4.975 Å
   Mn (0.500, 0.000, 0.500): 6 O at 1.88–1.92 Å
   Zn (0.548, 0.250, 0.993): 4 O at 2.02–2.10 Å
   O (0.557, 0.750, 0.616): 2 Mn at 1.92 Å, 2 Zn at 2.02–2.10 Å
   O (0.689, 0.562, 0.185): 2 Mn at 1.88 Å, 1 Zn at 2.02 Å